Crystal structures of NI (computed, ±1.3 kJ/mol)

A) Fm-3m, 35.2 Å³ per formula unit, relative energy 44.8 kJ/mol; a = 5.203 Å
   I (0.500, 0.000, 0.000): no near neighbours
   N (0.500, 0.500, 0.000): no near neighbours
B) Amm2, 40.8 Å³ per formula unit, relative energy 0.0 kJ/mol; a = 3.415 Å, b = 3.828 Å, c = 6.235 Å
   I (0.000, 0.500, 0.847): 2 N at 2.09 Å
   N (0.500, 0.500, 0.653): 2 I at 2.09 Å